Crystal structures (computed, from a machine-learned potential, ±0.03 eV per atom)

SiO2
Space group Pnnm (No. 58), 24 atoms in the conventional cell
Cell: a = 4.918 Å, b = 8.733 Å, c = 8.541 Å
Si ×8; neighbours 4 O at 1.60 Å
O ×4; neighbours 2 Si at 1.60 Å
O ×4; neighbours 2 Si at 1.61 Å
O ×8; neighbours 2 Si at 1.61 Å
Volume 45.9 Å³ per formula unit, formation energy -9.51 eV per formula unit

SiO2
Space group R32 (No. 155), 27 atoms in the conventional cell
Cell: a = 7.917 Å, c = 7.829 Å
Si ×9; neighbours 4 O at 1.60 Å
O ×9; neighbours 2 Si at 1.62 Å
O ×9; neighbours 2 Si at 1.60 Å
Volume 47.2 Å³ per formula unit, formation energy -9.42 eV per formula unit